Polymorphs of TaVO5 (computed, machine-learned potential, ±7 meV/atom)

a) P2_1/c, 111.6 Å³ per formula unit, energy above the lowest 0 meV/atom; a = 13.714 Å, b = 5.461 Å, c = 13.729 Å, β = 119.8 °
   Ta: 6 O at 1.89–2.07 Å
   V: 4 O at 1.69–1.74 Å
   O: 1 to 2 Ta at 1.89–2.07 Å, 0 to 1 V at 1.69–1.74 Å
b) Pna2_1, 113.2 Å³ per formula unit, energy above the lowest 1 meV/atom; a = 11.891 Å, b = 6.921 Å, c = 5.501 Å
   Ta: 6 O at 1.88–2.06 Å
   V: 4 O at 1.68–1.74 Å
   O: 0 to 1 V at 1.68–1.74 Å, 1 to 2 Ta at 1.88–2.06 Å

Polymorphs of Ca2TaWO6

1) P2_1/c, 120.8 Å³ per formula unit, relative energy 0 meV/atom
   Ca: 8 O at 2.33–2.80 Å
   Ta: 6 O at 1.98 Å
   W: 6 O at 2.08 Å
   O: 1 Ta at 1.98 Å, 1 W at 2.08 Å, 3 Ca at 2.37–2.71 Å
   O: 1 Ta at 1.99 Å, 1 W at 2.10 Å, 3 Ca at 2.36–2.80 Å
   O: 1 Ta at 1.98 Å, 1 W at 2.08 Å, 2 Ca at 2.33–2.41 Å
2) R-3, 122.1 Å³ per formula unit, relative energy 26 meV/atom
   Ca: 9 O at 2.33–2.89 Å
   Ta: 6 O at 1.98 Å
   W: 6 O at 2.08 Å
   O: 1 Ta at 1.98 Å, 1 W at 2.08 Å, 3 Ca at 2.33–2.89 Å
3) P2_1/m, 120.1 Å³ per formula unit, relative energy 13 meV/atom
   Ca: 8 O at 2.33–2.74 Å
   Ca: 8 O at 2.35–2.70 Å
   Ta: 6 O at 1.98–2.02 Å
   W: 6 O at 2.02–2.08 Å
   O: 1 Ta at 1.98 Å, 1 W at 2.08 Å, 3 Ca at 2.37–2.74 Å
   O: 1 Ta at 1.98 Å, 1 W at 2.08 Å, 3 Ca at 2.40–2.70 Å
   O: 2 Ta at 2.02 Å, 2 Ca at 2.35–2.44 Å
   O: 2 W at 2.02 Å, 2 Ca at 2.33–2.39 Å

Crystal structures (±0.05 eV per atom)

### TaVW2
Space group Pm (No. 6), 4 atoms in the conventional cell
Cell: a = 2.753 Å, b = 4.442 Å, c = 5.230 Å, β = 100.24 °
Ta ×1 at 0.3763 0.5000 0.7537; neighbours 8 W at 2.71–3.18 Å, 4 V at 2.73–3.14 Å, 2 Ta at 2.75 Å
V ×1 at 0.1177 0.0000 0.0018; neighbours 8 W at 2.71–3.21 Å, 4 Ta at 2.73–3.14 Å, 2 V at 2.75 Å
W ×1 at 0.8753 0.5000 0.2490; neighbours 4 Ta at 2.71–3.18 Å, 6 W at 2.71–3.16 Å, 4 V at 2.71–3.16 Å
W ×1 at 0.6307 0.0000 0.4955; neighbours 6 W at 2.71–3.16 Å, 4 V at 2.71–3.21 Å, 4 Ta at 2.75–3.16 Å
Volume 62.9 Å³ per formula unit, formation energy -0.15 eV per formula unit

### TaW
Space group Cmmm (No. 65), 4 atoms in the conventional cell
Cell: a = 3.218 Å, b = 4.585 Å, c = 4.523 Å
Ta ×2 at 0.0000 0.0000 0.0000; neighbours 8 W at 2.78–3.22 Å, 6 Ta at 2.80–3.22 Å
W ×2 at 0.5000 0.0000 0.5000; neighbours 8 Ta at 2.78–3.22 Å, 6 W at 2.80–3.22 Å
Volume 33.4 Å³ per formula unit, formation energy -0.12 eV per formula unit

### Ta3W
Space group Fm-3m (No. 225), 16 atoms in the conventional cell
Cell: a = 6.515 Å
Ta ×8 at 0.7500 0.2500 0.2500; neighbours 10 Ta at 2.82–3.26 Å, 4 W at 2.82 Å
Ta ×4 at 0.0000 0.0000 0.0000; neighbours 8 Ta at 2.82 Å, 6 W at 3.26 Å
W ×4 at 0.5000 0.5000 0.5000; neighbours 14 Ta at 2.82–3.26 Å
Volume 69.1 Å³ per formula unit, formation energy -0.16 eV per formula unit

Polymorphs of Ta2WO8 (±1.7 kcal/mol)

a) Pc, 143.1 Å³ per formula unit, energy above the lowest 0.0 kcal/mol; a = 3.881 Å, b = 17.790 Å, c = 16.579 Å, β = 90.1 °
   Ta: 6 to 7 O at 1.82–2.14 Å
   W: 6 O at 1.74–2.15 Å
   O: 0 to 2 W at 1.74–2.15 Å, 0 to 3 Ta at 1.82–2.14 Å
b) C2/c, 140.8 Å³ per formula unit, energy above the lowest 74.3 kcal/mol; a = 19.005 Å, b = 5.899 Å, c = 5.023 Å, β = 90.3 °
   Ta: 6 O at 1.71–2.65 Å
   W: 6 O at 1.77–2.14 Å
   O: 0 to 2 W at 1.77–2.14 Å, 1 to 2 Ta at 1.71–2.65 Å

Crystal structure (±0.03 eV/atom)

AlTaW2O8
Space group P2/c (No. 13), 24 atoms in the conventional cell
Cell: a = 4.822 Å, b = 5.593 Å, c = 10.296 Å, β = 115.17 °
Ta ×2 at 0.0000 0.3803 0.7500; neighbours 6 O at 1.95–1.98 Å
Al ×2 at 0.5000 0.6546 0.7500; neighbours 6 O at 1.83–2.04 Å
W ×4 at 0.2495 0.1141 0.5020; neighbours 6 O at 1.93–2.09 Å, 2 W at 2.71–2.75 Å
O ×4 at 0.7744 0.3832 0.8682; neighbours 1 Ta at 1.95 Å, 1 Al at 2.04 Å, 1 W at 2.05 Å
O ×4 at 0.2808 0.8663 0.3709; neighbours 1 Ta at 1.96 Å, 2 W at 1.98–2.08 Å
O ×4 at 0.2879 0.6348 0.8631; neighbours 1 Al at 1.85 Å, 1 Ta at 1.98 Å, 1 W at 2.07 Å
O ×4 at 0.7794 0.8650 0.8740; neighbours 1 Al at 1.83 Å, 2 W at 1.93–2.09 Å
Volume 125.7 Å³ per formula unit, formation energy -2.540 eV/atom

Polymorphs of Zn2TaWO6 (±1.5 kcal/mol)

a) P2_1/c, 107.7 Å³ per formula unit, relative energy 5.5 kcal/mol
   Ta: 6 O at 1.96–2.04 Å
   Zn: 4 O at 1.99–2.09 Å
   W: 6 O at 2.06–2.13 Å
   O: 1 Ta at 1.96 Å, 1 Zn at 2.02 Å, 1 W at 2.06 Å
   O: 1 Ta at 1.98 Å, 1 Zn at 1.99 Å, 1 W at 2.12 Å
   O: 1 Ta at 2.04 Å, 2 Zn at 2.04–2.09 Å, 1 W at 2.13 Å

b) P2_1/m, 107.7 Å³ per formula unit, relative energy 7.3 kcal/mol
   Ta: 6 O at 1.95–2.07 Å
   Zn: 4 O at 2.00–2.17 Å
   Zn: 4 O at 2.02–2.07 Å
   W: 6 O at 2.09–2.10 Å
   O: 1 Ta at 1.95 Å, 1 Zn at 2.00 Å, 1 W at 2.09 Å
   O: 1 Ta at 1.98 Å, 1 Zn at 2.02 Å, 1 W at 2.10 Å
   O: 2 Ta at 2.07 Å, 2 Zn at 2.07–2.17 Å
   O: 2 Zn at 2.00–2.02 Å, 2 W at 2.10 Å

c) R3, 111.0 Å³ per formula unit, relative energy 0.0 kcal/mol
   Ta: 6 O at 1.95–2.03 Å
   Zn: 3 O at 1.94 Å
   Zn: 6 O at 2.00–2.33 Å
   W: 6 O at 2.10 Å
   O: 2 Zn at 1.94–2.33 Å, 1 Ta at 2.03 Å, 1 W at 2.10 Å
   O: 1 Ta at 1.95 Å, 1 Zn at 2.00 Å, 1 W at 2.10 Å